## Relaxed crystal structure (calculated, machine-learned potential, ±0.05 eV/atom)

### Nb4CoPt3
Space group Pmm2 (No. 25), 8 atoms in the conventional cell
Cell: a = 2.764 Å, b = 4.570 Å, c = 9.853 Å
Nb ×1 at 0.0000 0.0000 0.4013; neighbours 6 Pt at 2.75–2.93 Å, 2 Co at 2.76 Å, 10 Nb at 2.76–4.03 Å
Nb ×1 at 0.0000 0.0000 0.9178; neighbours 2 Co at 2.75 Å, 10 Nb at 2.76–3.99 Å, 6 Pt at 2.78–2.86 Å
Nb ×1 at 0.0000 0.5000 0.0964; neighbours 4 Pt at 2.72–2.89 Å, 4 Co at 2.74 Å, 10 Nb at 2.76–3.99 Å
Nb ×1 at 0.0000 0.5000 0.5889; neighbours 10 Nb at 2.76–4.03 Å, 8 Pt at 2.77–2.86 Å
Co ×1 at 0.5000 0.0000 0.1594; neighbours 8 Nb at 2.74 Å, 2 Co at 2.76 Å, 2 Pt at 2.86 Å
Pt ×1 at 0.5000 0.0000 0.6634; neighbours 4 Pt at 2.76–2.86 Å, 8 Nb at 2.77–2.93 Å
Pt ×1 at 0.5000 0.5000 0.3344; neighbours 8 Nb at 2.72–2.86 Å, 2 Pt at 2.76 Å, 2 Co at 2.86 Å
Pt ×1 at 0.5000 0.5000 0.8384; neighbours 4 Pt at 2.76–2.86 Å, 8 Nb at 2.78–2.89 Å
Volume 124.5 Å³ per formula unit, formation energy -0.499 eV/atom

## Relaxed crystal structure (±5 kJ/mol per atom)

### Nb3Co8Si
Space group P3m1 (No. 156), 12 atoms in the conventional cell
Cell: a = 4.730 Å, c = 7.636 Å
Nb ×1; neighbours 12 Co at 2.70–2.78 Å, 3 Si at 2.84 Å, 1 Nb at 2.87 Å
Nb ×1; neighbours 12 Co at 2.75–2.78 Å, 4 Nb at 2.87–2.98 Å
Nb ×1; neighbours 12 Co at 2.67–2.92 Å, 1 Si at 2.81 Å, 3 Nb at 2.98 Å
Co ×1; neighbours 6 Co at 2.34–2.36 Å, 3 Si at 2.75 Å, 3 Nb at 2.77 Å
Co ×1; neighbours 6 Co at 2.34–2.39 Å, 6 Nb at 2.77–2.82 Å
Co ×3; neighbours 6 Co at 2.33–2.40 Å, 4 Nb at 2.67–2.78 Å, 2 Si at 2.84 Å
Co ×3; neighbours 6 Co at 2.32–2.41 Å, 1 Si at 2.60 Å, 5 Nb at 2.75–2.92 Å
Si ×1; neighbours 12 Co at 2.60–2.84 Å, 4 Nb at 2.81–2.84 Å
Volume 148.0 Å³ per formula unit, formation energy -173 kJ/mol